# MgSe polymorphs (calculated, machine-learned potential, ±1.3 kJ/mol)

a) Fm-3m, 40.1 Å³ per formula unit, energy above the lowest 0.0 kJ/mol; a = 5.432 Å
   Mg (0.500, 0.000, 0.500): 6 Se at 2.72 Å
   Se (0.000, 0.500, 0.000): 6 Mg at 2.72 Å

b) F-43m, 51.6 Å³ per formula unit, energy above the lowest 3.0 kJ/mol; a = 5.910 Å
   Mg (0.750, 0.250, 0.750): 4 Se at 2.56 Å
   Se (0.500, 0.500, 0.500): 4 Mg at 2.56 Å

c) P6_3mc, 51.6 Å³ per formula unit, energy above the lowest 1.8 kJ/mol; a = 4.196 Å, c = 6.772 Å
   Mg (0.667, 0.333, 0.498): 4 Se at 2.56 Å
   Se (0.667, 0.333, 0.877): 4 Mg at 2.56 Å

* * *

# MgZ2Se4 (Pnma), Z = La, Ce, Pr, Nd, Pm, Sm, Eu, Tb, Dy, Ho, Er, Tm and Lu (±0.03 eV/atom)

| compound | a (Å) | b (Å) | c (Å) | volume per formula unit (Å³) | Z–Se distance (Å) | formation energy (eV/atom) |
| --- | --- | --- | --- | --- | --- | --- |
| MgLa2Se4 | 13.648 | 4.160 | 14.519 | 206.1 | 2.89 | -1.928 |
| MgCe2Se4 | 13.537 | 4.120 | 14.364 | 200.3 | 2.86 | -1.909 |
| MgPr2Se4 | 13.444 | 4.095 | 14.261 | 196.3 | 2.84 | -1.885 |
| MgNd2Se4 | 13.376 | 4.077 | 14.195 | 193.5 | 2.82 | -1.890 |
| MgPm2Se4 | 13.323 | 4.063 | 14.143 | 191.4 | 2.81 | -1.921 |
| MgSm2Se4 | 13.278 | 4.045 | 14.072 | 188.9 | 2.80 | -1.881 |
| MgEu2Se4 | 13.257 | 4.031 | 14.009 | 187.2 | 2.79 | -1.625 |
| MgTb2Se4 | 13.122 | 3.991 | 13.890 | 181.9 | 2.77 | -1.897 |
| MgDy2Se4 | 13.096 | 3.993 | 13.844 | 181.0 | 2.76 | -1.915 |
| MgHo2Se4 | 13.054 | 3.981 | 13.796 | 179.2 | 2.75 | -1.918 |
| MgEr2Se4 | 13.023 | 3.968 | 13.739 | 177.5 | 2.74 | -1.924 |
| MgTm2Se4 | 12.994 | 3.952 | 13.685 | 175.7 | 2.73 | -1.904 |
| MgLu2Se4 | 12.897 | 3.911 | 13.576 | 171.2 | 2.72 | -1.887 |